Relaxed crystal structures (computed, ±0.03 eV per atom)

Li2NiFe2P3O12
Space group C2 (No. 5), 80 atoms in the conventional cell
Cell: a = 14.039 Å, b = 8.775 Å, c = 8.218 Å, β = 120.66 °
Li ×2; neighbours 4 O at 1.99–2.04 Å
Li ×2; neighbours 4 O at 2.09–2.13 Å
Li ×4; neighbours 4 O at 2.08–2.25 Å
Fe ×4; neighbours 6 O at 1.90–2.05 Å
Fe ×4; neighbours 6 O at 2.01–2.23 Å
Ni ×4; neighbours 6 O at 2.05–2.15 Å
P ×4; neighbours 4 O at 1.52–1.55 Å
P ×2; neighbours 4 O at 1.51–1.56 Å
P ×2; neighbours 4 O at 1.51–1.55 Å
P ×4; neighbours 4 O at 1.51–1.55 Å
O ×4; neighbours 1 P at 1.51 Å, 1 Fe at 1.90 Å
O ×4; neighbours 1 P at 1.51 Å, 1 Fe at 1.90 Å
O ×4; neighbours 1 P at 1.55 Å, 1 Fe at 2.04 Å, 1 Ni at 2.10 Å
O ×4; neighbours 1 P at 1.52 Å, 1 Li at 1.99 Å, 1 Fe at 2.02 Å
O ×4; neighbours 1 P at 1.52 Å, 1 Fe at 2.03 Å, 1 Li at 2.13 Å
O ×4; neighbours 1 P at 1.54 Å, 1 Fe at 2.01 Å, 1 Ni at 2.05 Å
O ×4; neighbours 1 P at 1.56 Å, 1 Li at 2.04 Å, 1 Fe at 2.05 Å, 1 Ni at 2.11 Å
O ×4; neighbours 1 P at 1.55 Å, 1 Li at 2.09 Å, 1 Ni at 2.10 Å, 1 Fe at 2.23 Å
O ×4; neighbours 1 P at 1.52 Å, 1 Fe at 2.01 Å, 1 Li at 2.25 Å
O ×4; neighbours 1 P at 1.51 Å, 1 Fe at 2.01 Å, 1 Li at 2.13 Å
O ×4; neighbours 1 P at 1.55 Å, 1 Li at 2.13 Å, 1 Ni at 2.15 Å, 1 Fe at 2.21 Å
O ×4; neighbours 1 P at 1.55 Å, 1 Li at 2.08 Å, 1 Ni at 2.12 Å, 1 Fe at 2.22 Å
Volume 217.7 Å³ per formula unit, formation energy -44.80 eV per formula unit

Sn
Space group Pm-3n (No. 223), 46 atoms in the conventional cell
Cell: a = 12.070 Å
Sn ×24; neighbours 4 Sn at 2.80–2.82 Å
Sn ×6; neighbours 4 Sn at 2.82 Å
Sn ×16; neighbours 4 Sn at 2.78 Å
Volume 38.2 Å³ per formula unit, formation energy 0.07 eV per formula unit
Same arrangement of atoms: Si